## Relaxed crystal structures (computed, ±0.03 eV/atom)

La2MnP2O
Space group Pmmm (No. 47), 6 atoms in the conventional cell
Cell: a = 3.492 Å, b = 4.219 Å, c = 9.353 Å
La ×2 at 0.5000 0.5000 0.6875; neighbours 2 O at 2.47 Å, 4 P at 3.00 Å, 2 Mn at 3.60 Å
Mn ×1 at 0.5000 0.0000 0.0000; neighbours 4 P at 2.44 Å, 2 Mn at 3.49 Å, 4 La at 3.60 Å
P ×2 at 0.0000 0.0000 0.1818; neighbours 2 Mn at 2.44 Å, 4 La at 3.00 Å
O ×1 at 0.0000 0.5000 0.5000; neighbours 4 La at 2.47 Å
Volume 137.8 Å³ per formula unit, formation energy −1.563 eV/atom

Ag2Cr3NbS8
Space group P-1 (No. 2), 28 atoms in the conventional cell
Cell: a = 6.698 Å, b = 7.080 Å, c = 10.848 Å, α = 83.97 °, β = 89.99 °, γ = 85.66 °
Nb ×2 at 0.7953 0.7528 0.3860; neighbours 5 S at 2.22–2.56 Å
Cr ×2 at 0.7729 0.8857 0.0283; neighbours 6 S at 2.33–2.65 Å
Cr ×2 at 0.7451 0.4047 0.7618; neighbours 6 S at 2.36–2.49 Å
Cr ×2 at 0.7358 0.9189 0.7552; neighbours 6 S at 2.35–2.47 Å
Ag ×2 at 0.7994 0.2803 0.3862; neighbours 4 S at 2.44–2.62 Å
Ag ×2 at 0.7230 0.3952 0.1003; neighbours 5 S at 2.48–3.22 Å
S ×2 at 0.9158 0.6498 0.1779; neighbours 2 Cr at 2.35 Å, 1 Ag at 2.51 Å, 1 Nb at 2.56 Å
S ×2 at 0.9678 0.1137 0.1154; neighbours 3 Cr at 2.33–2.42 Å, 1 Ag at 2.48 Å
S ×2 at 0.8353 0.6792 0.6147; neighbours 2 Cr at 2.45–2.49 Å, 1 Ag at 2.48 Å, 1 Nb at 2.49 Å
S ×2 at 0.8452 0.1764 0.6245; neighbours 2 Cr at 2.35–2.37 Å, 1 Nb at 2.50 Å, 1 Ag at 2.62 Å
S ×2 at 0.5948 0.0175 0.3476; neighbours 1 Nb at 2.22 Å, 1 Ag at 2.46 Å, 1 Cr at 2.47 Å
S ×2 at 0.5538 0.5540 0.3632; neighbours 1 Nb at 2.25 Å, 1 Cr at 2.40 Å, 1 Ag at 2.44 Å
S ×2 at 0.5987 0.1375 0.8897; neighbours 4 Cr at 2.37–2.65 Å, 1 Ag at 3.22 Å
S ×2 at 0.6398 0.6545 0.8902; neighbours 3 Cr at 2.38–2.54 Å, 2 Ag at 2.48–2.80 Å
Volume 255.1 Å³ per formula unit, formation energy −0.648 eV/atom